Crystal structures (computed, ±0.7 kcal/mol per atom)

### NaHoO2
Space group C2/c (No. 15), 32 atoms in the conventional cell
Cell: a = 6.597 Å, b = 13.128 Å, c = 5.901 Å, β = 122.95 °
Na ×4 at 0.5000 0.4444 0.2500; neighbours 6 O at 2.40–2.69 Å
Na ×4 at 0.5000 0.6801 0.2500; neighbours 6 O at 2.37–2.68 Å
Ho ×4 at 0.0000 0.4326 0.2500; neighbours 6 O at 2.27–2.29 Å
Ho ×4 at 0.0000 0.6933 0.2500; neighbours 6 O at 2.28 Å
O ×8 at 0.7706 0.6881 0.7904; neighbours 3 Ho at 2.28 Å, 3 Na at 2.39–2.68 Å
O ×8 at 0.2063 0.4365 0.7080; neighbours 3 Ho at 2.27–2.29 Å, 3 Na at 2.37–2.69 Å
Volume 53.6 Å³ per formula unit, formation energy -288 kcal/mol

---

### NaLi4Cl5
Space group I4/m (No. 87), 20 atoms in the conventional cell
Cell: a = 8.158 Å, c = 5.229 Å
Na ×2 at 0.5000 0.5000 0.5000; neighbours 6 Cl at 2.61–2.69 Å
Li ×8 at 0.6017 0.1983 0.0000; neighbours 6 Cl at 2.48–2.62 Å
Cl ×8 at 0.6882 0.8915 0.0000; neighbours 5 Li at 2.48–2.62 Å, 1 Na at 2.69 Å
Cl ×2 at 0.0000 0.0000 0.5000; neighbours 4 Li at 2.60 Å, 2 Na at 2.61 Å
Volume 174.0 Å³ per formula unit, formation energy -487 kcal/mol
Same arrangement of atoms: SrEu4O5, CdMn4S5, ZnNi4O5, CaEu4O5

---

### HfP2O7
Space group P2_1/c (No. 14), 40 atoms in the conventional cell
Cell: a = 5.320 Å, b = 12.803 Å, c = 10.020 Å, β = 121.95 °
Hf ×4 at 0.8946 0.1492 0.1589; neighbours 6 O at 2.04–2.07 Å
P ×4 at 0.4203 0.5262 0.6951; neighbours 4 O at 1.51–1.59 Å
P ×4 at 0.3111 0.1886 0.5681; neighbours 4 O at 1.50–1.59 Å
O ×4 at 0.6108 0.2724 0.1082; neighbours 1 P at 1.51 Å, 1 Hf at 2.05 Å
O ×4 at 0.1824 0.2538 0.6431; neighbours 1 P at 1.51 Å, 1 Hf at 2.04 Å
O ×4 at 0.4024 0.9473 0.8326; neighbours 1 P at 1.51 Å, 1 Hf at 2.04 Å
O ×4 at 0.8263 0.5243 0.2958; neighbours 1 P at 1.51 Å, 1 Hf at 2.06 Å
O ×4 at 0.0983 0.1765 0.3940; neighbours 1 P at 1.50 Å, 1 Hf at 2.04 Å
O ×4 at 0.3105 0.6151 0.5785; neighbours 1 P at 1.51 Å, 1 Hf at 2.07 Å
O ×4 at 0.3545 0.0736 0.6359; neighbours 2 P at 1.59 Å
Volume 144.8 Å³ per formula unit, formation energy -690 kcal/mol